Relaxed crystal structures (calculated, from a machine-learned potential, ±3 kJ/mol per atom)

Tl2I3O9
Space group P-1 (No. 2), 28 atoms in the conventional cell
Cell: a = 7.061 Å, b = 7.064 Å, c = 10.560 Å, α = 87.60 °, β = 72.45 °, γ = 72.29 °
Tl ×1 at 0.0000 0.5000 0.0000; neighbours 6 O at 2.77–3.12 Å
Tl ×2 at 0.1615 0.5351 0.5990; neighbours 6 O at 2.70–3.09 Å
Tl ×1 at 0.5000 0.0000 0.0000; neighbours 6 O at 2.19–2.27 Å
I ×2 at 0.4114 0.9467 0.3693; neighbours 3 O at 1.80–1.84 Å
I ×2 at 0.4470 0.4648 0.1911; neighbours 3 O at 1.80–1.85 Å
I ×2 at 0.0347 0.0239 0.8118; neighbours 3 O at 1.80–1.86 Å
O ×2 at 0.3386 0.0608 0.6103; neighbours 1 I at 1.83 Å
O ×2 at 0.5880 0.3034 0.5881; neighbours 1 I at 1.80 Å, 2 Tl at 2.70–2.93 Å
O ×2 at 0.9185 0.2897 0.8179; neighbours 1 I at 1.80 Å, 1 Tl at 2.77 Å
O ×2 at 0.9604 0.9469 0.6786; neighbours 1 I at 1.80 Å, 1 Tl at 2.86 Å
O ×2 at 0.2845 0.6470 0.8126; neighbours 1 I at 1.81 Å, 2 Tl at 2.78–2.87 Å
O ×2 at 0.6805 0.6631 0.6756; neighbours 1 I at 1.80 Å, 2 Tl at 3.01–3.09 Å
O ×2 at 0.5650 0.6727 0.9496; neighbours 1 I at 1.85 Å, 1 Tl at 2.27 Å
O ×2 at 0.8422 0.9521 0.9529; neighbours 1 I at 1.86 Å, 2 Tl at 2.23–3.12 Å
O ×2 at 0.4695 0.1199 0.8102; neighbours 1 I at 1.84 Å, 1 Tl at 2.19 Å
Volume 238.9 Å³ per formula unit, formation energy -679 kJ/mol

TlI3O9
Space group R-3 (No. 148), 78 atoms in the conventional cell
Cell: a = 9.816 Å, c = 14.124 Å
Tl ×6 at 0.3333 0.6667 0.4916; neighbours 6 O at 2.21–2.24 Å
I ×18 at 0.6289 0.6643 0.2494; neighbours 3 O at 1.80–1.83 Å
O ×18 at 0.6140 0.7012 0.1257; neighbours 1 I at 1.80 Å
O ×18 at 0.1434 0.5137 0.9438; neighbours 1 I at 1.83 Å, 1 Tl at 2.24 Å
O ×18 at 0.7193 0.5423 0.2444; neighbours 1 I at 1.81 Å, 1 Tl at 2.21 Å
Volume 196.4 Å³ per formula unit, formation energy -526 kJ/mol
Same arrangement of atoms: InI3O9, ScI3O9

TmI3O9
Space group P2_1/c (No. 14), 52 atoms in the conventional cell
Cell: a = 6.992 Å, b = 8.406 Å, c = 13.217 Å, β = 99.59 °
Tm ×4 at 0.6700 0.7546 0.6460; neighbours 8 O at 2.21–2.52 Å
I ×4 at 0.6619 0.2918 0.6107; neighbours 3 O at 1.80 Å
I ×4 at 0.7703 0.5208 0.8904; neighbours 3 O at 1.79–1.82 Å
I ×4 at 0.1687 0.5406 0.6432; neighbours 3 O at 1.78–1.81 Å
O ×4 at 0.6507 0.4738 0.6822; neighbours 1 I at 1.81 Å, 1 Tm at 2.42 Å
O ×4 at 0.6498 0.1941 0.8232; neighbours 1 I at 1.81 Å, 1 Tm at 2.39 Å
O ×4 at 0.5366 0.8336 0.9912; neighbours 1 I at 1.80 Å, 1 Tm at 2.23 Å
O ×4 at 0.9648 0.6700 0.6355; neighbours 1 I at 1.78 Å, 1 Tm at 2.21 Å
O ×4 at 0.7241 0.7104 0.8239; neighbours 1 I at 1.82 Å, 1 Tm at 2.35 Å
O ×4 at 0.8417 0.9665 0.7297; neighbours 1 I at 1.81 Å, 1 Tm at 2.32 Å
O ×4 at 0.8663 0.3303 0.5474; neighbours 1 I at 1.80 Å
O ×4 at 0.5195 0.4705 0.8891; neighbours 1 I at 1.80 Å, 1 Tm at 2.25 Å
O ×4 at 0.8235 0.9211 0.5226; neighbours 1 I at 1.79 Å, 1 Tm at 2.52 Å
Volume 191.5 Å³ per formula unit, formation energy -1381 kJ/mol